Crystal structures (computed, from a machine-learned potential, ±0.05 eV per atom)

### MnInAsN
Space group P3m1 (No. 156), 4 atoms in the conventional cell
Cell: a = 3.573 Å, c = 6.641 Å
Mn ×1 at 0.6667 0.3333 0.4358; neighbours 1 N at 1.99 Å, 3 As at 2.46 Å
In ×1 at 0.3333 0.6667 0.0351; neighbours 3 N at 2.17 Å, 1 As at 2.64 Å
As ×1 at 0.3333 0.6667 0.6371; neighbours 3 Mn at 2.46 Å, 1 In at 2.64 Å
N ×1 at 0.6667 0.3333 0.1360; neighbours 1 Mn at 1.99 Å, 3 In at 2.17 Å
Volume 73.4 Å³ per formula unit, formation energy -0.13 eV per formula unit

---

### Na2Co6O7
Space group P4_2/mnm (No. 136), 30 atoms in the conventional cell
Cell: a = 10.656 Å, c = 3.253 Å
Na ×4 at 0.8761 0.1239 0.0000; neighbours 6 O at 2.48–2.82 Å
Co ×8 at 0.3506 0.0928 0.0000; neighbours 4 O at 1.93–1.98 Å
Co ×4 at 0.1254 0.1254 0.5000; neighbours 5 O at 1.89–2.32 Å
O ×2 at 0.0000 0.0000 0.5000; neighbours 2 Co at 1.89 Å, 4 Na at 2.48 Å
O ×8 at 0.6976 0.0020 0.5000; neighbours 4 Co at 1.93–2.32 Å, 2 Na at 2.82 Å
O ×4 at 0.1997 0.1997 0.0000; neighbours 4 Co at 1.97 Å
Volume 184.7 Å³ per formula unit, formation energy -18.23 eV per formula unit

---

### MgCo5SbO12
Space group P1 (No. 1), 19 atoms in the conventional cell
Cell: a = 4.971 Å, b = 4.973 Å, c = 9.304 Å, α = 85.33 °, β = 80.32 °, γ = 60.02 °
Mg ×1 at 0.5787 0.6737 0.2526; neighbours 6 O at 2.07–2.12 Å
Co ×1 at 0.8304 0.3406 0.5133; neighbours 6 O at 1.86–1.98 Å
Co ×1 at 0.3260 0.3390 0.9995; neighbours 6 O at 1.87–1.93 Å
Co ×1 at 0.6778 0.6720 0.9408; neighbours 6 O at 1.88–2.20 Å
Co ×1 at 0.1616 0.6751 0.5135; neighbours 6 O at 1.86–1.98 Å
Co ×1 at 0.4958 0.0099 0.5134; neighbours 6 O at 1.86–1.98 Å
Sb ×1 at 0.9904 0.0056 0.0069; neighbours 6 O at 1.96–1.98 Å
O ×1 at 0.6857 0.3138 0.8845; neighbours 2 Co at 1.87 Å, 1 Sb at 1.98 Å
O ×1 at 0.9497 0.3592 0.1074; neighbours 2 Co at 1.93–2.20 Å, 1 Sb at 1.96 Å, 1 Mg at 2.07 Å
O ×1 at 0.4663 0.6760 0.6106; neighbours 3 Co at 1.88 Å
O ×1 at 0.1318 0.3431 0.6066; neighbours 3 Co at 1.86 Å
O ×1 at 0.8503 0.6752 0.4058; neighbours 3 Co at 1.90–1.98 Å, 1 Mg at 2.12 Å
O ×1 at 0.2095 0.9943 0.4057; neighbours 3 Co at 1.90–1.98 Å, 1 Mg at 2.12 Å
O ×1 at 0.5308 0.3539 0.4056; neighbours 3 Co at 1.90–1.98 Å, 1 Mg at 2.12 Å
O ×1 at 0.0641 0.6612 0.8844; neighbours 2 Co at 1.87 Å, 1 Sb at 1.98 Å
O ×1 at 0.3383 0.0399 0.8844; neighbours 2 Co at 1.87 Å, 1 Sb at 1.98 Å
O ×1 at 0.3114 0.6620 0.1074; neighbours 2 Co at 1.93–2.20 Å, 1 Sb at 1.96 Å, 1 Mg at 2.07 Å
O ×1 at 0.6141 0.9974 0.1073; neighbours 2 Co at 1.93–2.20 Å, 1 Sb at 1.96 Å, 1 Mg at 2.07 Å
O ×1 at 0.7997 0.0081 0.6068; neighbours 3 Co at 1.86 Å
Volume 196.4 Å³ per formula unit, formation energy -25.41 eV per formula unit

---

### Mg7Ag12Ga
Space group R3m (No. 160), 60 atoms in the conventional cell
Cell: a = 4.600 Å, c = 56.537 Å
Mg ×3 at 0.3333 0.6667 0.2669; neighbours 8 Ag at 2.83–2.86 Å, 6 Mg at 3.25 Å
Mg ×3 at 0.6667 0.3333 0.1328; neighbours 14 Ag at 2.80–3.27 Å
Mg ×3 at 0.0000 0.0000 0.1983; neighbours 11 Ag at 2.78–3.20 Å, 3 Mg at 3.32 Å
Mg ×3 at 0.0000 0.0000 0.0007; neighbours 8 Ag at 2.76–2.83 Å, 3 Ga at 3.24 Å, 3 Mg at 3.28 Å
Mg ×3 at 0.3333 0.6667 0.0680; neighbours 11 Ag at 2.77–3.20 Å
Mg ×3 at 0.6667 0.3333 0.2335; neighbours 8 Ag at 2.80–2.85 Å, 6 Mg at 3.26–3.32 Å
Mg ×3 at 0.0000 0.0000 0.3000; neighbours 8 Ag at 2.81–2.89 Å, 6 Mg at 3.25–3.28 Å
Ga ×3 at 0.6667 0.3333 0.0336; neighbours 8 Ag at 2.75–2.81 Å, 3 Mg at 3.24 Å
Ag ×3 at 0.6667 0.3333 0.2840; neighbours 8 Mg at 2.81–2.85 Å, 6 Ag at 3.27–3.30 Å
Ag ×3 at 0.0000 0.0000 0.1491; neighbours 4 Mg at 2.78–2.81 Å, 10 Ag at 2.81–3.29 Å
Ag ×3 at 0.3333 0.6667 0.2169; neighbours 7 Mg at 2.82–2.86 Å, 7 Ag at 2.84–3.26 Å
Ag ×3 at 0.3333 0.6667 0.0178; neighbours 3 Ga at 2.80 Å, 5 Mg at 2.83–2.89 Å, 6 Ag at 3.21–3.26 Å
Ag ×3 at 0.6667 0.3333 0.0823; neighbours 1 Ga at 2.75 Å, 4 Mg at 2.78–2.85 Å, 9 Ag at 2.83–3.30 Å
Ag ×3 at 0.3333 0.6667 0.3176; neighbours 1 Ga at 2.79 Å, 7 Mg at 2.81–2.86 Å, 6 Ag at 3.26 Å
Ag ×3 at 0.6667 0.3333 0.1834; neighbours 5 Mg at 2.79–2.86 Å, 9 Ag at 2.82–3.29 Å
Ag ×3 at 0.0000 0.0000 0.2493; neighbours 8 Mg at 2.80–2.88 Å, 6 Ag at 3.23–3.30 Å
Ag ×3 at 0.0000 0.0000 0.0495; neighbours 4 Mg at 2.76–2.85 Å, 3 Ga at 2.81 Å, 7 Ag at 2.82–3.24 Å
Ag ×3 at 0.3333 0.6667 0.1170; neighbours 4 Mg at 2.77–2.80 Å, 10 Ag at 2.81–3.30 Å
Ag ×3 at 0.0000 0.0000 0.0995; neighbours 8 Ag at 2.81–2.84 Å, 6 Mg at 3.20–3.26 Å
Ag ×3 at 0.3333 0.6667 0.1667; neighbours 8 Ag at 2.81–2.84 Å, 6 Mg at 3.20–3.27 Å
Volume 345.4 Å³ per formula unit, formation energy -3.14 eV per formula unit